# Crystal structure (computed, from a machine-learned potential, ±0.7 kcal/mol per atom)

### NdTa3O9
Space group P2/c (No. 13), 52 atoms in the conventional cell
Cell: a = 9.591 Å, b = 5.480 Å, c = 16.466 Å, β = 125.41 °
Nd ×4 at 0.4998 0.7442 0.5808; neighbours 12 O at 2.37–3.12 Å
Ta ×4 at 0.2499 0.7560 0.6639; neighbours 6 O at 1.94–1.98 Å
Ta ×4 at 0.7676 0.7506 0.5052; neighbours 6 O at 1.88–2.14 Å
Ta ×4 at 0.7617 0.7462 0.1766; neighbours 6 O at 1.89–2.08 Å
O ×4 at 0.2970 0.0047 0.5964; neighbours 2 Ta at 1.94–1.97 Å, 1 Nd at 2.54 Å
O ×4 at 0.3000 0.9884 0.4359; neighbours 2 Ta at 2.03–2.07 Å, 2 Nd at 2.42–2.55 Å
O ×4 at 0.2919 0.9749 0.7714; neighbours 2 Ta at 1.96–1.98 Å, 1 Nd at 2.42 Å
O ×4 at 0.0043 0.8089 0.5825; neighbours 2 Ta at 1.88–1.94 Å
O ×2 at 0.0000 0.8104 0.2500; neighbours 2 Ta at 1.90 Å
O ×4 at 0.4988 0.6867 0.4275; neighbours 2 Ta at 2.08–2.14 Å, 3 Nd at 2.37–3.12 Å
O ×2 at 0.5000 0.7044 0.7500; neighbours 2 Ta at 1.98 Å, 2 Nd at 2.79 Å
O ×4 at 0.7626 0.5231 0.5968; neighbours 2 Ta at 1.98 Å, 2 Nd at 2.67–2.92 Å
O ×4 at 0.2451 0.5280 0.5695; neighbours 2 Ta at 1.92–1.97 Å, 1 Nd at 2.62 Å
O ×4 at 0.7606 0.5122 0.2604; neighbours 2 Ta at 1.89–1.97 Å, 1 Nd at 2.90 Å
Volume 176.3 Å³ per formula unit, formation energy -980 kcal/mol